Isostructural U2R2O, R = Cl, Br and I, P4/mmm (No. 123) (calculated, machine-learned potential, ±4 kJ/mol per atom)

| compound | a (Å) | c (Å) | R–U distance (Å) | formation energy from the elements (kJ/mol) |
| --- | --- | --- | --- | --- |
| U2Cl2O | 3.510 | 12.618 | 2.47 | -590 |
| U2Br2O | 3.608 | 13.101 | 2.63 | -467 |
| U2I2O | 3.798 | 13.840 | 2.87 | -319 |

* * *

Isostructural U2E2Sn, E = Ni, Pd and Pt, P4/mbm (No. 127) (±1.5 kcal/mol per atom)

U2Ni2Sn: a 7.135 Å; c 3.773 Å; volume per formula unit 96.0 Å³; shortest distance from E 2.56 Å; energy of formation -41 kcal/mol. U2Pd2Sn: a 7.486 Å; c 3.890 Å; volume per formula unit 109.0 Å³; shortest distance from E 2.73 Å; energy of formation -61 kcal/mol. U2Pt2Sn: a 7.596 Å; c 3.777 Å; volume per formula unit 109.0 Å³; shortest distance from E 2.78 Å; energy of formation -86 kcal/mol.

* * *

Isostructural U6T4Al43, T = Cr, Mo and W, P6_3/mcm (No. 193) (±0.07 eV/atom)

compound   a (Å)   c (Å)   volume per formula unit (Å³)  T–Al distance (Å)  formation energy from the elements (eV/atom)
U6Cr4Al43  10.854  17.449  890.1                         2.49               -0.216
U6Mo4Al43  10.943  17.558  910.4                         2.54               -0.266
U6W4Al43   10.947  17.554  910.9                         2.55               -0.224

* * *

Isostructural UG2Si2, G = Fe, Co, Ni and Cu, I4/mmm (No. 139) (±0.07 eV per atom)

compound: UFe2Si2, UCo2Si2, UNi2Si2, UCu2Si2
a (Å): 3.952, 3.884, 3.930, 3.949
c (Å): 9.347, 9.610, 9.541, 9.983
volume per formula unit (Å³): 73.0, 72.5, 73.7, 77.8
G–Si distance (Å): 2.28, 2.28, 2.30, 2.38
energy of formation (eV per formula unit): -2.76, -3.37, -3.56, -2.17